# Relaxed crystal structures (calculated, from a machine-learned potential, ±3 kJ/mol per atom)

Na3ScAlP3O12
Space group P1 (No. 1), 80 atoms in the conventional cell
Cell: a = 8.666 Å, b = 8.707 Å, c = 12.399 Å, α = 89.60 °, β = 89.95 °, γ = 89.76 °
Na: neighbours 6 to 10 O at 2.26–3.00 Å
Sc: neighbours 6 O at 1.95–2.16 Å
Al: neighbours 6 O at 1.81–2.05 Å
P: neighbours 4 O at 1.51–1.55 Å
O: neighbours 1 P at 1.51–1.55 Å, 0 to 1 Sc at 1.95–2.16 Å, 0 to 3 Na at 2.26–3.00 Å, 0 to 1 Al at 1.81–2.05 Å
Volume 233.9 Å³ per formula unit, formation energy -5625 kJ/mol

Na4ScAlSiP2O12
Space group P1 (No. 1), 126 atoms in the conventional cell
Cell: a = 8.819 Å, b = 8.820 Å, c = 21.373 Å, α = 89.91 °, β = 89.97 °, γ = 60.06 °
Na: neighbours 6 to 9 O at 2.32–3.04 Å
Sc: neighbours 6 O at 1.95–2.22 Å
Al: neighbours 6 O at 1.79–2.07 Å
Si: neighbours 4 O at 1.60–1.65 Å
P: neighbours 4 O at 1.52–1.55 Å
O: neighbours 0 to 1 P at 1.52–1.55 Å, 0 to 1 Al at 1.79–2.07 Å, 1 to 3 Na at 2.32–3.04 Å, 0 to 1 Si at 1.60–1.65 Å, 0 to 1 Sc at 1.95–2.22 Å
Volume 240.1 Å³ per formula unit, formation energy -5924 kJ/mol

Na3AlSnSiP2O12
Space group Cc (No. 9), 240 atoms in the conventional cell
Cell: a = 15.074 Å, b = 8.678 Å, c = 21.543 Å, β = 90.16 °
Na ×4 at 0.5027 0.5104 0.4982
Na ×4 at 0.8340 0.5019 0.8298
Na ×4 at 0.6575 0.9535 0.1637
Na ×4 at 0.5033 0.1405 0.2445
Na ×4 at 0.8132 0.1841 0.2406
Na ×4 at 0.8327 0.1397 0.5739
Na ×4 at 0.6525 0.7016 0.5978
Na ×4 at 0.8502 0.1733 0.9208
Na ×4 at 0.6701 0.6333 0.9084
Al ×4 at 0.5023 0.5059 0.3551
Al ×4 at 0.8293 0.5027 0.6861
Al ×4 at 0.6699 0.0016 0.0200
Si ×4 at 0.6475 0.3648 0.2535
Si ×4 at 0.8310 0.7984 0.5842
Si ×4 at 0.8183 0.8537 0.9172
Sn ×4 at 0.9986 0.9933 0.6482
Sn ×4 at 0.8357 0.4943 0.9799
Sn ×4 at 0.6662 0.0077 0.3147
P ×4 at 0.8544 0.8475 0.2534
P ×4 at 0.9985 0.2902 0.2513
P ×4 at 0.6887 0.3566 0.5804
P ×4 at 0.9803 0.3688 0.5885
P ×4 at 0.5235 0.8521 0.9168
P ×4 at 0.6616 0.2868 0.9226
O ×4 at 0.9120 0.8784 0.3102
O ×4 at 0.9882 0.1753 0.3033
O ×4 at 0.5986 0.4224 0.3151
O ×4 at 0.5818 0.6205 0.6938
O ×4 at 0.5138 0.2899 0.6887
O ×4 at 0.8897 0.0625 0.6963
O ×4 at 0.7545 0.3836 0.6331
O ×4 at 0.8194 0.6834 0.6421
O ×4 at 0.9373 0.4308 0.6471
O ×4 at 0.9171 0.6154 0.0330
O ×4 at 0.8433 0.2934 0.0195
O ×4 at 0.7231 0.5736 0.0193
O ×4 at 0.5845 0.9098 0.9672
O ×4 at 0.6560 0.2026 0.9843
O ×4 at 0.7677 0.9333 0.9751
O ×4 at 0.7573 0.1341 0.3546
O ×4 at 0.6745 0.8272 0.3696
O ×4 at 0.5558 0.0967 0.3523
O ×4 at 0.9124 0.0620 0.4091
O ×4 at 0.5824 0.6077 0.4137
O ×4 at 0.5177 0.3242 0.4182
O ×4 at 0.6005 0.4428 0.5885
O ×4 at 0.9167 0.9136 0.5849
O ×4 at 0.9904 0.1906 0.5913
O ×4 at 0.7438 0.5609 0.7431
O ×4 at 0.9150 0.6098 0.7478
O ×4 at 0.8525 0.3251 0.7420
O ×4 at 0.9282 0.4152 0.9191
O ×4 at 0.7472 0.3873 0.9179
O ×4 at 0.8249 0.6671 0.9212
O ×4 at 0.5711 0.0602 0.0790
O ×4 at 0.7437 0.0908 0.0818
O ×4 at 0.6757 0.8157 0.0732
O ×4 at 0.7597 0.9115 0.2580
O ×4 at 0.5794 0.8974 0.2568
O ×4 at 0.6590 0.1741 0.2501
Volume 234.9 Å³ per formula unit, formation energy -5124 kJ/mol

Na2AlTa3Si2P4O24
Space group P1 (No. 1), 108 atoms in the conventional cell
Cell: a = 8.584 Å, b = 8.590 Å, c = 22.011 Å, α = 89.86 °, β = 89.99 °, γ = 60.05 °
Na: neighbours 6 O at 2.28–2.67 Å
Ta: neighbours 6 O at 1.86–2.06 Å
Al: neighbours 6 O at 1.79–1.96 Å
Si: neighbours 4 O at 1.56–1.64 Å
P: neighbours 4 O at 1.49–1.58 Å
O: neighbours 0 to 1 P at 1.49–1.58 Å, 0 to 1 Al at 1.79–1.96 Å, 0 to 1 Ta at 1.86–2.06 Å, 0 to 1 Si at 1.56–1.64 Å, 0 to 1 Na at 2.28–2.67 Å
Volume 468.8 Å³ per formula unit, formation energy -10062 kJ/mol

Na4AlTa3Si4P2O24
Space group P1 (No. 1), 114 atoms in the conventional cell
Cell: a = 8.713 Å, b = 8.720 Å, c = 22.040 Å, α = 89.97 °, β = 89.68 °, γ = 60.04 °
Na: neighbours 5 to 8 O at 2.25–3.00 Å
Ta: neighbours 6 O at 1.87–2.10 Å
Al: neighbours 6 O at 1.79–2.14 Å
Si: neighbours 4 O at 1.55–1.66 Å
P: neighbours 4 O at 1.49–1.57 Å
O: neighbours 0 to 1 P at 1.49–1.57 Å, 0 to 1 Al at 1.79–2.14 Å, 0 to 3 Na at 2.25–3.00 Å, 0 to 1 Si at 1.55–1.66 Å, 0 to 1 Ta at 1.87–2.10 Å
Volume 483.6 Å³ per formula unit, formation energy -10758 kJ/mol

Na6Al3TaSi2P4O24
Space group P1 (No. 1), 120 atoms in the conventional cell
Cell: a = 8.598 Å, b = 8.605 Å, c = 21.340 Å, α = 89.80 °, β = 90.00 °, γ = 60.18 °
Na: neighbours 6 to 9 O at 2.24–3.03 Å
Ta: neighbours 6 O at 1.85–2.11 Å
Al: neighbours 6 O at 1.77–2.17 Å
Si: neighbours 4 O at 1.57–1.71 Å
P: neighbours 4 O at 1.50–1.58 Å
O: neighbours 0 to 1 Si at 1.57–1.71 Å, 0 to 1 Al at 1.77–2.17 Å, 0 to 3 Na at 2.24–3.03 Å, 0 to 1 P at 1.50–1.58 Å, 0 to 1 Ta at 1.85–2.11 Å
Volume 456.6 Å³ per formula unit, formation energy -11035 kJ/mol

Na2AlTaSiP2O12
Space group Cc (No. 9), 228 atoms in the conventional cell
Cell: a = 14.900 Å, b = 8.625 Å, c = 21.623 Å, β = 90.48 °
Na ×4 at 0.3167 0.3185 0.7622
Na ×4 at 0.1535 0.8041 0.4116
Na ×4 at 0.8493 0.8272 0.0808
Na ×4 at 0.9992 0.9836 0.5047
Na ×4 at 0.8323 0.4931 0.1721
Na ×4 at 0.1606 0.5381 0.8384
Ta ×4 at 0.9993 0.9976 0.3549
Ta ×4 at 0.8363 0.4999 0.0227
Ta ×4 at 0.1672 0.4924 0.6888
Al ×4 at 0.5019 0.4995 0.6446
Al ×4 at 0.8283 0.4974 0.3127
Al ×4 at 0.1705 0.5029 0.9792
Si ×4 at 0.6454 0.6385 0.7491
Si ×4 at 0.8297 0.2035 0.4165
Si ×4 at 0.3149 0.6412 0.0845
P ×4 at 0.8581 0.1627 0.7443
P ×4 at 0.9975 0.7167 0.7480
P ×4 at 0.6909 0.6484 0.4146
P ×4 at 0.9783 0.6301 0.4134
P ×4 at 0.0269 0.6523 0.0795
P ×4 at 0.1606 0.2125 0.0787
O ×4 at 0.9050 0.1274 0.6844
O ×4 at 0.9785 0.8259 0.6953
O ×4 at 0.5883 0.5782 0.6927
O ×4 at 0.0926 0.8873 0.3145
O ×4 at 0.0141 0.1866 0.3082
O ×4 at 0.4065 0.4249 0.2988
O ×4 at 0.7413 0.6165 0.3561
O ×4 at 0.8157 0.3173 0.3587
O ×4 at 0.9256 0.5710 0.3595
O ×4 at 0.9256 0.3966 0.9743
O ×4 at 0.8463 0.6953 0.9799
O ×4 at 0.7391 0.4332 0.9697
O ×4 at 0.0778 0.5984 0.0244
O ×4 at 0.1496 0.2975 0.0178
O ×4 at 0.2596 0.5555 0.0317
O ×4 at 0.2607 0.3820 0.6505
O ×4 at 0.1793 0.6707 0.6316
O ×4 at 0.0710 0.4103 0.6398
O ×4 at 0.4117 0.4362 0.5902
O ×4 at 0.0819 0.8900 0.5914
O ×4 at 0.0144 0.1743 0.5831
O ×4 at 0.5983 0.5638 0.4147
O ×4 at 0.9188 0.0948 0.4115
O ×4 at 0.9883 0.8103 0.4110
O ×4 at 0.7457 0.4257 0.2543
O ×4 at 0.9172 0.3867 0.2575
O ×4 at 0.8502 0.6674 0.2564
O ×4 at 0.9310 0.5785 0.0814
O ×4 at 0.7490 0.6147 0.0787
O ×4 at 0.8215 0.3290 0.0780
O ×4 at 0.0714 0.4378 0.9184
O ×4 at 0.2422 0.4028 0.9218
O ×4 at 0.1782 0.6824 0.9265
O ×4 at 0.2637 0.5846 0.7457
O ×4 at 0.0839 0.6223 0.7408
O ×4 at 0.1559 0.3323 0.7493
Volume 231.6 Å³ per formula unit, formation energy -5249 kJ/mol

Na8Al3TaSi4P2O24
Space group P1 (No. 1), 126 atoms in the conventional cell
Cell: a = 8.735 Å, b = 8.749 Å, c = 21.255 Å, α = 90.29 °, β = 90.03 °, γ = 119.94 °
Na: neighbours 6 to 8 O at 2.27–3.05 Å
Ta: neighbours 6 O at 1.88–2.09 Å
Al: neighbours 6 O at 1.80–2.17 Å
Si: neighbours 4 O at 1.59–1.67 Å
P: neighbours 4 O at 1.51–1.57 Å
O: neighbours 0 to 1 P at 1.51–1.57 Å, 0 to 1 Al at 1.80–2.17 Å, 1 to 3 Na at 2.27–3.05 Å, 0 to 1 Si at 1.59–1.67 Å, 0 to 1 Ta at 1.88–2.09 Å
Volume 469.2 Å³ per formula unit, formation energy -11679 kJ/mol